# Crystal structures (computed, from a machine-learned potential, ±0.05 eV/atom)

### Mg2Ga
Space group P-6m2 (No. 187), 6 atoms in the conventional cell
Cell: a = 3.160 Å, c = 14.204 Å
Mg ×1 at 0.3333 0.6667 0.5000; neighbours 12 Mg at 3.16 Å
Mg ×2 at 0.0000 0.0000 0.6823; neighbours 3 Ga at 2.90 Å, 9 Mg at 3.16 Å
Mg ×1 at 0.0000 0.0000 0.0000; neighbours 6 Ga at 2.90 Å, 6 Mg at 3.16 Å
Ga ×2 at 0.3333 0.6667 0.8414; neighbours 6 Mg at 2.90 Å
Volume 61.4 Å³ per formula unit, formation energy -0.050 eV/atom

### Mg2Ga
Space group P-62c (No. 190), 18 atoms in the conventional cell
Cell: a = 7.764 Å, c = 6.843 Å
Mg ×6 at 0.0220 0.6291 0.2500; neighbours 5 Ga at 2.95–3.00 Å, 8 Mg at 3.08–3.43 Å
Mg ×6 at 0.2799 0.0000 0.5000; neighbours 4 Ga at 2.77–2.83 Å, 8 Mg at 3.08–3.42 Å
Ga ×4 at 0.6667 0.3333 0.0342; neighbours 9 Mg at 2.83–3.00 Å, 1 Ga at 2.95 Å
Ga ×2 at 0.0000 0.0000 0.2500; neighbours 9 Mg at 2.77–2.97 Å
Volume 59.5 Å³ per formula unit, formation energy -0.149 eV/atom

### Mg3Ga
Space group Fm-3m (No. 225), 16 atoms in the conventional cell
Cell: a = 6.875 Å
Mg ×4 at 0.0000 0.5000 0.5000; neighbours 8 Mg at 2.98 Å
Mg ×8 at 0.2500 0.2500 0.2500; neighbours 10 Mg at 2.98–3.44 Å, 4 Ga at 2.98 Å
Ga ×4 at 0.5000 0.0000 0.0000; neighbours 8 Mg at 2.98 Å
Volume 81.2 Å³ per formula unit, formation energy -0.027 eV/atom

### MgGa5
Space group Cm (No. 8), 12 atoms in the conventional cell
Cell: a = 10.842 Å, b = 3.202 Å, c = 6.713 Å, β = 108.62 °
Mg ×2 at 0.6141 0.0000 0.7274; neighbours 10 Ga at 2.91–3.01 Å, 2 Mg at 3.20 Å
Ga ×2 at 0.9962 0.0000 0.9958; neighbours 8 Ga at 2.83–3.00 Å, 2 Mg at 2.99 Å
Ga ×2 at 0.8330 0.5000 0.6627; neighbours 7 Ga at 2.86–3.00 Å, 3 Mg at 2.94–3.01 Å
Ga ×2 at 0.9461 0.0000 0.3850; neighbours 8 Ga at 2.80–3.00 Å, 2 Mg at 2.91 Å
Ga ×2 at 0.6642 0.0000 0.3261; neighbours 9 Ga at 2.87–2.98 Å, 1 Mg at 2.91 Å
Ga ×2 at 0.7804 0.5000 0.0696; neighbours 8 Ga at 2.80–3.00 Å, 2 Mg at 2.91 Å
Volume 110.4 Å³ per formula unit, formation energy -0.013 eV/atom

### Mg2Ga
Space group I4/mmm (No. 139), 6 atoms in the conventional cell
Cell: a = 3.090 Å, c = 12.642 Å
Mg ×4 at 0.5000 0.5000 0.3437; neighbours 4 Ga at 2.95 Å, 8 Mg at 3.09–3.22 Å
Ga ×2 at 0.0000 0.0000 0.5000; neighbours 8 Mg at 2.95 Å
Volume 60.4 Å³ per formula unit, formation energy -0.081 eV/atom

### MgGa
Space group Cm (No. 8), 12 atoms in the conventional cell
Cell: a = 10.422 Å, b = 3.129 Å, c = 7.517 Å, β = 109.13 °
Mg ×2 at 0.4693 0.5000 0.9807; neighbours 6 Ga at 2.90–3.13 Å, 7 Mg at 3.13–3.32 Å
Mg ×2 at 0.1397 0.5000 0.7397; neighbours 7 Ga at 2.85–3.17 Å, 6 Mg at 3.13–3.32 Å
Mg ×2 at 0.1625 0.5000 0.3352; neighbours 7 Ga at 2.86–2.94 Å, 5 Mg at 3.13–3.18 Å
Ga ×2 at 0.3511 0.0000 0.6417; neighbours 7 Mg at 2.85–2.98 Å, 2 Ga at 2.90 Å
Ga ×2 at 0.4475 0.5000 0.3865; neighbours 6 Mg at 2.86–3.17 Å, 4 Ga at 2.90 Å
Ga ×2 at 0.2639 0.0000 0.0828; neighbours 2 Ga at 2.91 Å, 7 Mg at 2.91–2.95 Å
Volume 38.6 Å³ per formula unit, formation energy -0.095 eV/atom

### MgGa2
Space group Cmcm (No. 63), 12 atoms in the conventional cell
Cell: a = 3.230 Å, b = 14.809 Å, c = 4.695 Å
Mg ×4 at 0.5000 0.8946 0.7500; neighbours 10 Ga at 2.93–2.97 Å, 2 Mg at 3.23 Å
Ga ×4 at 0.5000 0.5604 0.7500; neighbours 6 Mg at 2.93 Å, 4 Ga at 2.94 Å
Ga ×4 at 0.0000 0.7262 0.7500; neighbours 6 Ga at 2.94 Å, 4 Mg at 2.95–2.97 Å
Volume 56.2 Å³ per formula unit, formation energy -0.065 eV/atom

### MgGa2
Space group Fddd (No. 70), 24 atoms in the conventional cell, origin choice 2
Cell: a = 5.081 Å, b = 8.819 Å, c = 9.926 Å
Mg ×8 at 0.6250 0.6250 0.6250; neighbours 10 Ga at 2.89–2.98 Å
Ga ×16 at 0.8750 0.7124 0.8750; neighbours 5 Ga at 2.87–2.97 Å, 5 Mg at 2.89–2.98 Å
Volume 55.6 Å³ per formula unit, formation energy -0.086 eV/atom